## Crystal structures (calculated, machine-learned potential, ±0.03 eV per atom)

SnW18O54
Space group P1 (No. 1), 146 atoms in the conventional cell
Cell: a = 7.287 Å, b = 12.733 Å, c = 23.117 Å, α = 89.98 °, β = 89.98 °, γ = 89.99 °
Sn: neighbours 4 O at 2.14–2.70 Å
W: neighbours 6 O at 1.74–2.20 Å
O: neighbours 2 W at 1.74–2.20 Å, 0 to 1 Sn at 2.14–2.70 Å
Volume 1072.5 Å³ per formula unit, formation energy -157.60 eV per formula unit

---

Na11Ti10O21
Space group P-1 (No. 2), 84 atoms in the conventional cell
Cell: a = 5.604 Å, b = 9.164 Å, c = 18.401 Å, α = 89.82 °, β = 82.97 °, γ = 74.02 °
Na ×2 at 0.1537 0.1423 0.8534; neighbours 6 O at 2.24–2.43 Å
Na ×2 at 0.9994 0.3441 0.9983; neighbours 6 O at 2.26–2.42 Å
Na ×2 at 0.2886 0.2814 0.7153; neighbours 6 O at 2.36–2.41 Å
Na ×2 at 0.1497 0.4715 0.8553; neighbours 6 O at 2.25–2.42 Å
Na ×2 at 0.4239 0.4256 0.5731; neighbours 6 O at 2.33–2.43 Å
Na ×2 at 0.2923 0.6179 0.7147; neighbours 6 O at 2.30–2.37 Å
Na ×2 at 0.1393 0.8064 0.8578; neighbours 6 O at 2.31–2.54 Å
Na ×2 at 0.5721 0.9045 0.9285; neighbours 6 O at 2.23–2.25 Å
Na ×2 at 0.4292 0.7590 0.5705; neighbours 6 O at 2.32–2.40 Å
Na ×2 at 0.2875 0.9519 0.7104; neighbours 6 O at 2.28–2.42 Å
Na ×2 at 0.4346 0.0916 0.5708; neighbours 6 O at 2.32–2.38 Å
Ti ×1 at 0.0000 0.0000 0.0000; neighbours 6 O at 2.21–2.47 Å
Ti ×2 at 0.5616 0.2284 0.9320; neighbours 6 O at 1.83–2.19 Å
Ti ×2 at 0.7124 0.3807 0.7883; neighbours 6 O at 1.94–2.13 Å
Ti ×2 at 0.5691 0.5796 0.9274; neighbours 6 O at 1.91–2.17 Å
Ti ×2 at 0.8578 0.5251 0.6429; neighbours 6 O at 1.99–2.11 Å
Ti ×2 at 0.7112 0.7173 0.7851; neighbours 6 O at 1.94–2.10 Å
Ti ×2 at 0.8589 0.8502 0.6473; neighbours 6 O at 2.02–2.14 Å
Ti ×2 at 0.0031 0.6718 0.5003; neighbours 6 O at 1.98–2.15 Å
Ti ×2 at 0.7254 0.0456 0.7887; neighbours 6 O at 1.97–2.16 Å
Ti ×2 at 0.8590 0.1902 0.6419; neighbours 6 O at 2.00–2.11 Å
Ti ×1 at 0.0000 0.0000 0.5000; neighbours 6 O at 2.00–2.11 Å
O ×2 at 0.3144 0.1362 0.9594; neighbours 2 Ti at 1.83–2.47 Å, 4 Na at 2.23–2.26 Å
O ×2 at 0.3443 0.4420 0.9639; neighbours 3 Ti at 2.04–2.11 Å, 3 Na at 2.37 Å
O ×2 at 0.4756 0.2520 0.8261; neighbours 3 Ti at 2.06–2.08 Å, 3 Na at 2.30–2.39 Å
O ×2 at 0.8077 0.3640 0.8867; neighbours 3 Ti at 1.94–2.19 Å, 3 Na at 2.40–2.41 Å
O ×2 at 0.4667 0.5922 0.8226; neighbours 3 Ti at 2.07–2.09 Å, 3 Na at 2.30–2.36 Å
O ×2 at 0.2921 0.7822 0.9742; neighbours 3 Ti at 1.99–2.21 Å, 3 Na at 2.25–2.39 Å
O ×2 at 0.6161 0.3960 0.6841; neighbours 3 Ti at 2.05–2.11 Å, 3 Na at 2.34–2.40 Å
O ×2 at 0.9534 0.5113 0.7439; neighbours 3 Ti at 1.99–2.13 Å, 3 Na at 2.37–2.42 Å
O ×2 at 0.8194 0.6742 0.8879; neighbours 2 Ti at 1.91–2.06 Å, 4 Na at 2.25–2.44 Å
O ×2 at 0.7653 0.5324 0.5397; neighbours 3 Ti at 2.02–2.15 Å, 3 Na at 2.40–2.43 Å
O ×2 at 0.6110 0.7308 0.6785; neighbours 3 Ti at 2.02–2.10 Å, 3 Na at 2.32 Å
O ×2 at 0.4931 0.9197 0.8111; neighbours 2 Ti at 1.94–1.97 Å, 4 Na at 2.25–2.54 Å
O ×2 at 0.8388 0.0430 0.8959; neighbours 3 Ti at 2.01–2.21 Å, 3 Na at 2.24–2.40 Å
O ×2 at 0.1031 0.6514 0.6059; neighbours 3 Ti at 2.04–2.08 Å, 3 Na at 2.33–2.36 Å
O ×2 at 0.9711 0.8365 0.7481; neighbours 3 Ti at 2.02–2.11 Å, 3 Na at 2.31–2.34 Å
O ×2 at 0.9018 0.6900 0.3932; neighbours 3 Ti at 2.00–2.11 Å, 3 Na at 2.36 Å
O ×2 at 0.6304 0.0616 0.6782; neighbours 3 Ti at 2.02–2.16 Å, 3 Na at 2.36–2.42 Å
O ×2 at 0.7621 0.8652 0.5377; neighbours 3 Ti at 1.98–2.14 Å, 3 Na at 2.35–2.38 Å
O ×2 at 0.1010 0.9799 0.6011; neighbours 3 Ti at 2.00–2.14 Å, 3 Na at 2.35–2.38 Å
O ×2 at 0.9570 0.1671 0.7486; neighbours 3 Ti at 2.01–2.13 Å, 3 Na at 2.32–2.39 Å
O ×2 at 0.2501 0.7922 0.4621; neighbours 3 Ti at 2.06–2.09 Å, 3 Na at 2.32 Å
Volume 450.6 Å³ per formula unit, formation energy -112.54 eV per formula unit

---

V6O11F
Space group C2 (No. 5), 36 atoms in the conventional cell
Cell: a = 8.602 Å, b = 6.562 Å, c = 6.952 Å, β = 112.66 °
V ×2 at 0.0000 0.3301 0.5000; neighbours 6 O at 1.92–2.05 Å, 2 V at 2.77 Å
V ×4 at 0.6664 0.3580 0.6684; neighbours 6 O at 1.79–2.15 Å
V ×2 at 0.0000 0.2948 0.0000; neighbours 5 O at 1.76–1.92 Å, 1 F at 2.26 Å
V ×4 at 0.6821 0.3471 0.1833; neighbours 5 O at 1.71–1.98 Å, 1 F at 2.09 Å, 1 V at 2.77 Å
O ×4 at 0.6676 0.6307 0.6678; neighbours 3 V at 1.79–1.96 Å
O ×4 at 0.0641 0.8214 0.3697; neighbours 3 V at 1.91–1.94 Å
O ×4 at 0.9011 0.3385 0.7054; neighbours 3 V at 1.91–1.94 Å
O ×4 at 0.2314 0.3276 0.0351; neighbours 3 V at 1.91–1.94 Å
O ×4 at 0.8190 0.5312 0.3236; neighbours 3 V at 1.71–2.15 Å
O ×2 at 0.0000 0.0261 0.0000; neighbours 3 V at 1.76–1.98 Å
F ×2 at 0.0000 0.6399 0.0000; neighbours 3 V at 2.09–2.26 Å
Volume 181.0 Å³ per formula unit, formation energy -45.76 eV per formula unit

---

TlBa2AlV2O7
Space group Pm (No. 6), 13 atoms in the conventional cell
Cell: a = 3.808 Å, b = 3.406 Å, c = 15.841 Å, β = 95.16 °
Ba ×1 at 0.6100 0.5000 0.1786; neighbours 7 O at 2.51–3.27 Å
Ba ×1 at 0.5789 0.5000 0.7794; neighbours 6 O at 2.58–2.85 Å
Al ×1 at 0.6177 0.5000 0.4781; neighbours 4 O at 1.75–1.85 Å
Tl ×1 at 0.0221 0.0000 0.9751; neighbours 2 O at 2.31 Å
V ×1 at 0.0786 0.0000 0.3591; neighbours 4 O at 1.77–1.98 Å
V ×1 at 0.0384 0.0000 0.6269; neighbours 5 O at 1.80–2.02 Å
O ×1 at 0.1530 0.0000 0.2503; neighbours 1 V at 1.77 Å, 4 Ba at 2.75–2.84 Å
O ×1 at 0.4431 0.0000 0.4565; neighbours 2 Al at 1.85 Å, 1 V at 1.98 Å
O ×1 at 0.8571 0.5000 0.3818; neighbours 1 Al at 1.85 Å, 2 V at 1.95 Å, 1 Ba at 3.27 Å
O ×1 at 0.9603 0.5000 0.5594; neighbours 1 Al at 1.75 Å, 2 V at 2.02 Å
O ×1 at 0.0728 0.5000 0.0741; neighbours 2 Tl at 2.31 Å, 2 Ba at 2.51 Å
O ×1 at 0.5128 0.0000 0.6342; neighbours 2 V at 1.80–2.02 Å, 2 Ba at 2.85 Å
O ×1 at 0.0554 0.0000 0.7465; neighbours 1 V at 1.89 Å, 4 Ba at 2.58–2.64 Å
Volume 204.6 Å³ per formula unit, formation energy -31.26 eV per formula unit

---

MgMn5TiP6O24
Space group P1 (No. 1), 37 atoms in the conventional cell
Cell: a = 8.511 Å, b = 8.541 Å, c = 8.603 Å, α = 61.18 °, β = 61.42 °, γ = 88.73 °
Mg ×1 at 0.4137 0.1413 0.2082; neighbours 5 O at 1.98–2.08 Å
Ti ×1 at 0.8535 0.5603 0.2970; neighbours 6 O at 1.82–2.10 Å
Mn ×1 at 0.9560 0.9908 0.0453; neighbours 5 O at 2.10–2.23 Å
Mn ×1 at 0.2105 0.7675 0.5095; neighbours 6 O at 1.89–2.23 Å, 1 Mn at 2.76 Å
Mn ×1 at 0.4992 0.5347 0.9796; neighbours 6 O at 2.13–2.33 Å
Mn ×1 at 0.1546 0.3871 0.7267; neighbours 6 O at 2.02–2.34 Å, 1 Mn at 2.76 Å
Mn ×1 at 0.6678 0.9652 0.6709; neighbours 6 O at 1.83–2.45 Å
P ×1 at 0.0540 0.2534 0.2028; neighbours 4 O at 1.50–1.57 Å
P ×1 at 0.4880 0.2704 0.4639; neighbours 4 O at 1.51–1.57 Å
P ×1 at 0.7589 0.2620 0.7720; neighbours 4 O at 1.52–1.55 Å
P ×1 at 0.2476 0.7656 0.1956; neighbours 4 O at 1.50–1.57 Å
P ×1 at 0.5407 0.7629 0.4995; neighbours 4 O at 1.52–1.54 Å
P ×1 at 0.9410 0.7657 0.8113; neighbours 4 O at 1.52–1.56 Å
O ×1 at 0.5862 0.1175 0.5035; neighbours 1 P at 1.52 Å, 1 Mn at 1.83 Å
O ×1 at 0.6569 0.1008 0.7959; neighbours 1 P at 1.52 Å, 1 Mn at 1.90 Å
O ×1 at 0.9345 0.0869 0.4209; neighbours 1 P at 1.50 Å, 1 Mn at 2.03 Å
O ×1 at 0.0447 0.2165 0.0484; neighbours 1 P at 1.54 Å, 2 Mn at 2.09–2.10 Å
O ×1 at 0.9812 0.4283 0.1867; neighbours 1 P at 1.57 Å, 1 Ti at 1.83 Å
O ×1 at 0.2560 0.3081 0.1360; neighbours 1 P at 1.53 Å, 1 Mg at 2.02 Å, 1 Mn at 2.20 Å
O ×1 at 0.3049 0.2172 0.6614; neighbours 1 P at 1.51 Å, 1 Mn at 2.02 Å
O ×1 at 0.4714 0.3173 0.2783; neighbours 1 P at 1.53 Å, 1 Mg at 2.01 Å, 1 Mn at 2.22 Å
O ×1 at 0.2028 0.6053 0.4163; neighbours 1 P at 1.57 Å, 2 Mn at 1.92–2.23 Å
O ×1 at 0.6225 0.3182 0.9186; neighbours 1 P at 1.53 Å, 1 Mg at 1.98 Å, 1 Mn at 2.26 Å
O ×1 at 0.0733 0.7685 0.1840; neighbours 1 P at 1.53 Å, 1 Ti at 2.08 Å, 1 Mn at 2.21 Å
O ×1 at 0.3785 0.5955 0.6190; neighbours 1 P at 1.52 Å, 2 Mn at 2.13–2.23 Å
O ×1 at 0.6206 0.4484 0.3903; neighbours 1 P at 1.57 Å, 1 Ti at 1.82 Å
O ×1 at 0.9127 0.2086 0.8168; neighbours 1 P at 1.54 Å, 2 Mn at 2.14 Å
O ×1 at 0.4018 0.7495 0.0252; neighbours 1 P at 1.50 Å, 2 Mn at 2.13–2.45 Å
O ×1 at 0.8476 0.4338 0.5448; neighbours 1 P at 1.55 Å, 1 Ti at 1.84 Å
O ×1 at 0.5671 0.7644 0.6642; neighbours 1 P at 1.54 Å, 2 Mn at 1.97–2.23 Å
O ×1 at 0.7296 0.7632 0.3381; neighbours 1 P at 1.54 Å, 1 Ti at 2.10 Å, 1 Mn at 2.15 Å
O ×1 at 0.7586 0.7709 0.8186; neighbours 1 P at 1.52 Å, 2 Mn at 1.95–2.33 Å
O ×1 at 0.9997 0.5987 0.7922; neighbours 1 P at 1.56 Å, 2 Mn at 1.94–2.34 Å
O ×1 at 0.9174 0.7619 0.9994; neighbours 1 P at 1.52 Å, 1 Ti at 2.07 Å, 1 Mn at 2.23 Å
O ×1 at 0.1145 0.9244 0.6087; neighbours 1 P at 1.55 Å, 1 Mn at 1.89 Å
O ×1 at 0.2895 0.9341 0.2086; neighbours 1 P at 1.56 Å, 1 Mn at 2.00 Å, 1 Mg at 2.08 Å
O ×1 at 0.4837 0.9282 0.3786; neighbours 1 P at 1.53 Å, 1 Mg at 2.01 Å, 1 Mn at 2.17 Å
Volume 463.2 Å³ per formula unit, formation energy -92.86 eV per formula unit

---

YV2O4
Space group I4_1/amd (No. 141), 28 atoms in the conventional cell, origin choice 2
Cell: a = 6.733 Å, c = 6.801 Å
Y ×4 at 0.0000 0.2500 0.3750; neighbours 8 O at 2.21–2.57 Å
V ×8 at 0.0000 0.0000 0.0000; neighbours 6 O at 2.05–2.11 Å
O ×16 at 0.1827 0.7500 0.9564; neighbours 3 V at 2.05–2.11 Å, 2 Y at 2.21–2.57 Å
Volume 77.1 Å³ per formula unit, formation energy -20.50 eV per formula unit

---

CrCl3
Space group R-3 (No. 148), 24 atoms in the conventional cell
Cell: a = 5.943 Å, c = 17.196 Å
Cr ×6 at 0.6667 0.3333 0.6667; neighbours 6 Cl at 2.34 Å
Cl ×18 at 0.3328 0.0196 0.7439; neighbours 2 Cr at 2.34 Å
Volume 87.7 Å³ per formula unit, formation energy -5.73 eV per formula unit
Same arrangement of atoms: FeBr3, YI3, FeCl3, VCl3

---

CrSi2O6
Space group Pbca (No. 61), 72 atoms in the conventional cell
Cell: a = 4.934 Å, b = 18.068 Å, c = 10.576 Å
Cr ×8 at 0.4600 0.1257 0.5421; neighbours 4 O at 1.75 Å
Si ×8 at 0.6468 0.2274 0.1684; neighbours 4 O at 1.61 Å
Si ×8 at 0.7483 0.5211 0.3305; neighbours 4 O at 1.61–1.62 Å
O ×8 at 0.7706 0.6770 0.0490; neighbours 1 Si at 1.61 Å, 1 Cr at 1.75 Å
O ×8 at 0.3210 0.9305 0.5465; neighbours 1 Si at 1.61 Å, 1 Cr at 1.75 Å
O ×8 at 0.7680 0.0667 0.8619; neighbours 1 Si at 1.62 Å, 1 Cr at 1.75 Å
O ×8 at 0.9429 0.9598 0.7120; neighbours 2 Si at 1.61 Å
O ×8 at 0.8295 0.8141 0.1286; neighbours 1 Si at 1.63 Å, 1 Cr at 1.76 Å
O ×8 at 0.1613 0.7105 0.2111; neighbours 2 Si at 1.62 Å
Volume 117.9 Å³ per formula unit, formation energy -23.58 eV per formula unit